Crystal structures (calculated, from a machine-learned potential, ±3 kJ/mol per atom)

### MgCu4La5P4Cl2O4
Space group I-4m2 (No. 119), 40 atoms in the conventional cell
Cell: a = 4.011 Å, c = 49.670 Å
La ×4 at 0.5000 0.5000 0.1087; neighbours 4 O at 2.38 Å, 4 P at 3.29 Å, 4 Cu at 3.51 Å
La ×4 at 0.0000 0.0000 0.1587; neighbours 4 O at 2.33 Å, 4 Cl at 3.23 Å
La ×2 at 0.5000 0.5000 0.5000; neighbours 10 P at 3.05–3.74 Å, 8 Cu at 3.21 Å, 4 La at 4.01 Å
Mg ×2 at 0.5000 0.0000 0.2500
Cu ×4 at 0.5000 0.0000 0.0505; neighbours 4 P at 2.35–2.44 Å, 4 Cu at 2.84 Å, 4 La at 3.21–3.51 Å
Cu ×4 at 0.0000 0.5000 0.0505; neighbours 4 P at 2.35–2.44 Å, 4 Cu at 2.84 Å, 4 La at 3.21–3.51 Å
P ×4 at 0.5000 0.5000 0.0226; neighbours 1 P at 2.24 Å, 4 Cu at 2.44 Å, 4 La at 3.05 Å
P ×4 at 0.0000 0.0000 0.0752; neighbours 4 Cu at 2.35 Å, 5 La at 3.29–3.74 Å
Cl ×4 at 0.5000 0.5000 0.1897; neighbours 4 La at 3.23 Å
O ×4 at 0.0000 0.5000 0.1346; neighbours 4 La at 2.33–2.38 Å
O ×4 at 0.5000 0.0000 0.1346; neighbours 4 La at 2.33–2.38 Å
Volume 399.5 Å³ per formula unit, formation energy -3835 kJ/mol

### MgCuLaTa2ClO7
Space group Pmm2 (No. 25), 13 atoms in the conventional cell
Cell: a = 3.959 Å, b = 4.005 Å, c = 11.777 Å
La ×1 at 0.5000 0.0000 0.9918; neighbours 12 O at 2.55–2.94 Å
Mg ×1 at 0.0000 0.0000 0.3559; neighbours 3 O at 2.01–2.11 Å, 2 Cl at 2.41 Å
Ta ×1 at 0.0000 0.5000 0.1719; neighbours 6 O at 1.98–2.00 Å
Ta ×1 at 0.0000 0.5000 0.8163; neighbours 6 O at 1.78–2.19 Å
Cu ×1 at 0.0000 0.5000 0.5090; neighbours 2 O at 1.84–1.99 Å, 4 Cl at 2.85 Å
Cl ×1 at 0.5000 0.0000 0.4730; neighbours 2 Mg at 2.41 Å, 4 Cu at 2.85 Å
O ×1 at 0.5000 0.5000 0.1453; neighbours 2 Ta at 2.00 Å, 2 La at 2.70 Å
O ×1 at 0.0000 0.0000 0.1769; neighbours 2 Ta at 2.00 Å, 1 Mg at 2.11 Å, 2 La at 2.94 Å
O ×1 at 0.5000 0.5000 0.8540; neighbours 2 Ta at 2.03 Å, 2 La at 2.58 Å
O ×1 at 0.0000 0.0000 0.8556; neighbours 2 Ta at 2.06 Å, 2 La at 2.55 Å
O ×1 at 0.0000 0.5000 0.3398; neighbours 1 Ta at 1.98 Å, 1 Cu at 1.99 Å, 2 Mg at 2.01 Å
O ×1 at 0.0000 0.5000 0.6655; neighbours 1 Ta at 1.78 Å, 1 Cu at 1.84 Å
O ×1 at 0.0000 0.5000 0.0025; neighbours 2 Ta at 1.99–2.19 Å, 4 La at 2.82 Å
Volume 186.8 Å³ per formula unit, formation energy -3412 kJ/mol

### CuLa2N2Cl2
Space group I4/mmm (No. 139), 14 atoms in the conventional cell
Cell: a = 3.991 Å, c = 15.498 Å
La ×4 at 0.5000 0.5000 0.8977; neighbours 4 N at 2.55 Å, 5 Cl at 3.14–3.21 Å
Cu ×2 at 0.5000 0.5000 0.5000; neighbours 4 N at 2.00 Å
N ×4 at 0.0000 0.5000 0.5000; neighbours 2 Cu at 2.00 Å, 4 La at 2.55 Å
Cl ×4 at 0.5000 0.5000 0.6907; neighbours 5 La at 3.14–3.21 Å
Volume 123.4 Å³ per formula unit, formation energy -1055 kJ/mol